Relaxed crystal structures (calculated, ±0.07 eV per atom)

### Ba2MgHoRuO6
Space group Immm (No. 71), 22 atoms in the conventional cell
Cell: a = 5.837 Å, b = 6.004 Å, c = 9.087 Å
Ba ×4 at 0.0000 0.0000 0.6907; neighbours 12 O at 2.81–3.44 Å
Ho ×2 at 0.0000 0.5000 0.5000; neighbours 6 O at 2.15–2.39 Å
Mg ×2 at 0.0000 0.0000 0.0000; neighbours 4 O at 1.98 Å
Ru ×2 at 0.0000 0.5000 0.0000; neighbours 6 O at 2.04–2.15 Å
O ×8 at 0.7295 0.7434 0.5000; neighbours 1 Mg at 1.98 Å, 1 Ru at 2.04 Å, 1 Ho at 2.15 Å, 4 Ba at 2.81–3.44 Å
O ×4 at 0.5000 0.0000 0.7371; neighbours 1 Ru at 2.15 Å, 1 Ho at 2.39 Å, 4 Ba at 2.95–3.07 Å
Volume 159.2 Å³ per formula unit, formation energy -27.15 eV per formula unit

### CaAl2Si4O14
Space group C2/m (No. 12), 84 atoms in the conventional cell
Cell: a = 14.813 Å, b = 13.076 Å, c = 7.273 Å, β = 108.67 °
Ca ×4 at 0.2541 0.5000 0.8052; neighbours 6 O at 2.28–2.64 Å
Al ×8 at 0.8687 0.1942 0.7704; neighbours 4 O at 1.71–1.79 Å
Si ×8 at 0.7643 0.1169 0.3592; neighbours 4 O at 1.59–1.63 Å
Si ×8 at 0.4255 0.6188 0.1966; neighbours 4 O at 1.58–1.64 Å
O ×4 at 0.2453 0.5000 0.2778; neighbours 2 Si at 1.63 Å
O ×8 at 0.8577 0.1232 0.9696; neighbours 1 Si at 1.64 Å, 1 Al at 1.77 Å, 1 Ca at 2.28 Å
O ×8 at 0.7835 0.1183 0.5922; neighbours 1 Si at 1.63 Å, 1 Al at 1.79 Å, 1 Ca at 2.33 Å
O ×8 at 0.6741 0.1828 0.2417; neighbours 1 Si at 1.59 Å, 1 Al at 1.72 Å
O ×8 at 0.8607 0.1585 0.3247; neighbours 2 Si at 1.62 Å
O ×4 at 0.4540 0.5000 0.2485; neighbours 2 Si at 1.62 Å
O ×8 at 0.4830 0.3118 0.7654; neighbours 1 Si at 1.58 Å, 1 Al at 1.71 Å
O ×8 at 0.6367 0.1385 0.8636; neighbours 1 Ca at 2.64 Å
Volume 333.7 Å³ per formula unit, formation energy -57.20 eV per formula unit

### Th3Ni3Sn4
Space group I-43d (No. 220), 40 atoms in the conventional cell
Cell: a = 9.573 Å
Th ×12 at 0.3750 0.0000 0.2500; neighbours 4 Ni at 2.93 Å, 8 Sn at 3.26–3.36 Å, 8 Th at 4.48 Å
Ni ×12 at 0.8750 0.0000 0.2500; neighbours 4 Sn at 2.66 Å, 4 Th at 2.93 Å
Sn ×16 at 0.6714 0.1714 0.3286; neighbours 3 Ni at 2.66 Å, 6 Th at 3.26–3.36 Å
Volume 219.3 Å³ per formula unit, formation energy -7.35 eV per formula unit

### LiCrVO4
Space group Imma (No. 74), 28 atoms in the conventional cell
Cell: a = 5.848 Å, b = 5.892 Å, c = 8.046 Å
Li ×4 at 0.0000 0.7500 0.3744; neighbours 4 O at 1.94–1.97 Å
V ×4 at 0.2500 0.2500 0.2500; neighbours 6 O at 1.88–1.97 Å
Cr ×4 at 0.0000 0.5000 0.0000; neighbours 6 O at 1.97–1.99 Å
O ×8 at 0.2726 0.7500 0.5174; neighbours 1 V at 1.88 Å, 1 Li at 1.97 Å, 2 Cr at 1.99 Å
O ×8 at 0.5000 0.5269 0.7441; neighbours 1 Li at 1.94 Å, 2 V at 1.97 Å, 1 Cr at 1.97 Å
Volume 69.3 Å³ per formula unit, formation energy -17.13 eV per formula unit